# Relaxed crystal structures (calculated, machine-learned potential, ±0.05 eV per atom)

### Pd9Zn39Al2
Space group F-43m (No. 216), 400 atoms in the conventional cell
Cell: a = 17.979 Å
Al ×16 at 0.5551 0.5551 0.5551; neighbours 3 Pd at 2.60 Å, 3 Zn at 2.67 Å, 3 Al at 2.80 Å
Zn ×16 at 0.6906 0.6906 0.1906; neighbours 4 Pd at 2.62–3.17 Å, 9 Zn at 2.65–3.02 Å
Zn ×48 at 0.2215 0.5960 0.0960; neighbours 2 Pd at 2.57–2.68 Å, 8 Zn at 2.61–3.04 Å
Zn ×24 at 0.2500 0.7500 0.5697; neighbours 11 Zn at 2.55–2.90 Å, 2 Pd at 2.74 Å
Zn ×48 at 0.4812 0.6568 0.1568; neighbours 9 Zn at 2.56–2.86 Å, 2 Pd at 2.57–2.59 Å
Zn ×16 at 0.4452 0.4452 0.9452; neighbours 9 Zn at 2.61–2.78 Å, 3 Pd at 2.72 Å
Zn ×48 at 0.9751 0.6434 0.1434; neighbours 7 Zn at 2.63–3.01 Å, 3 Pd at 2.63–2.68 Å, 1 Al at 2.67 Å
Zn ×24 at 0.5000 0.5000 0.1778; neighbours 10 Zn at 2.54–3.04 Å, 3 Pd at 2.62–2.77 Å
Zn ×48 at 0.7370 0.5906 0.0906; neighbours 8 Zn at 2.54–2.90 Å, 3 Pd at 2.60–2.78 Å
Zn ×16 at 0.1971 0.6971 0.1971; neighbours 9 Zn at 2.61–2.69 Å, 3 Pd at 2.69 Å
Zn ×24 at 0.7500 0.2500 0.4280; neighbours 9 Zn at 2.55–2.85 Å, 2 Pd at 2.76 Å
Pd ×16 at 0.5887 0.5887 0.0887; neighbours 13 Zn at 2.59–3.17 Å
Pd ×16 at 0.3327 0.3327 0.3327; neighbours 12 Zn at 2.60–2.74 Å
Pd ×24 at 0.5000 0.5000 0.6767; neighbours 9 Zn at 2.57–2.78 Å, 2 Al at 2.60 Å
Pd ×16 at 0.8383 0.3383 0.3383; neighbours 12 Zn at 2.57–2.76 Å
Volume 726.4 Å³ per formula unit, formation energy -16.29 eV per formula unit

---

### Zr6Pd7Al16
Space group Fm-3m (No. 225), 116 atoms in the conventional cell
Cell: a = 12.318 Å
Zr ×24 at 0.5000 0.5000 0.6872; neighbours 8 Al at 2.90–3.16 Å, 5 Pd at 3.18–3.85 Å, 4 Zr at 3.26 Å
Al ×32 at 0.6202 0.1202 0.3798; neighbours 4 Pd at 2.56–2.70 Å, 6 Al at 2.75–2.96 Å, 3 Zr at 3.16 Å
Al ×32 at 0.3344 0.3344 0.6656; neighbours 3 Pd at 2.51 Å, 6 Al at 2.75–2.94 Å, 3 Zr at 2.90 Å
Pd ×4 at 0.5000 0.0000 0.5000; neighbours 8 Al at 2.56 Å, 6 Zr at 3.85 Å
Pd ×24 at 0.2500 0.2500 0.0000; neighbours 8 Al at 2.51–2.70 Å, 4 Zr at 3.18 Å
Volume 467.3 Å³ per formula unit, formation energy -22.90 eV per formula unit
Same arrangement of atoms: Zr6Co7Al16, Zr6Rh7Al16, Hf6Ni7Ga16, Hf6Pd7Al16